## Polymorphs of MgIn3 (computed, from a machine-learned potential, ±3 kJ/mol)

1) C2/m, 95.3 Å³ per formula unit, relative energy 1.8 kJ/mol; a = 10.351 Å, b = 4.516 Å, c = 4.516 Å, β = 115.4 °
   Mg (0.500, 0.500, 0.500): 12 In at 3.19–3.26 Å
   In (0.750, 0.000, 0.750): 8 In at 3.19–3.26 Å, 4 Mg at 3.24–3.26 Å
   In (0.500, 0.000, 0.000): 4 Mg at 3.19 Å, 8 In at 3.23–3.26 Å

2) P6_3/mmc, 96.3 Å³ per formula unit, relative energy 8.9 kJ/mol; a = 6.416 Å, c = 5.400 Å
   Mg (0.333, 0.667, 0.750): 12 In at 3.21–3.27 Å
   In (0.335, 0.168, 0.750): 8 In at 3.19–3.28 Å, 4 Mg at 3.21–3.27 Å

3) Pm-3m, 95.2 Å³ per formula unit, relative energy 0.0 kJ/mol; a = 4.567 Å
   Mg (0.000, 0.000, 0.000): 12 In at 3.23 Å
   In (0.000, 0.500, 0.500): 8 In at 3.23 Å, 4 Mg at 3.23 Å

4) Imm2, 96.8 Å³ per formula unit, relative energy 10.6 kJ/mol; a = 3.376 Å, b = 10.621 Å, c = 5.402 Å
   Mg (0.500, 0.500, 0.166): 10 In at 3.14–3.28 Å, 2 Mg at 3.38 Å
   In (0.000, 0.744, 0.006): 9 In at 3.19–3.38 Å, 3 Mg at 3.21–3.28 Å
   In (0.500, 0.000, 0.156): 4 Mg at 3.14–3.23 Å, 8 In at 3.20–3.38 Å